Mixtures of solids and their lowest-energy products at 0 K (calculated, from a machine-learned potential)

3 TcF4 + 4 Nd → 3 Tc + 4 NdF3
Formation energies (eV): TcF4 -10.17; Nd 0.00; Tc 0.00; NdF3 -17.61.
ΔE = 3×(0.00) + 4×(-17.61) − 3×(-10.17) − 4×(0.00) = -39.93 ± 0.4 eV

3 CuS + 2 Y → 3 Cu + Y2S3
Formation energies (eV): CuS -0.56; Y 0.00; Cu 0.00; Y2S3 -12.18.
ΔE = 3×(0.00) + 1×(-12.18) − 3×(-0.56) − 2×(0.00) = -10.50 ± 0.3 eV

HgBr2 + Ba → Hg + BaBr2
Formation energies (eV): HgBr2 -1.69; Ba 0.00; Hg 0.00; BaBr2 -7.75.
ΔE = 1×(0.00) + 1×(-7.75) − 1×(-1.69) − 1×(0.00) = -6.06 ± 0.08 eV

TcF4 + 6 AuF3 = 2 Au3F8 + TcF6
Formation energies (kcal/mol): TcF4 -234.5; AuF3 -88.5; Au3F8 -238.0; TcF6 -293.3.
ΔE = 2×(-238.0) + 1×(-293.3) − 1×(-234.5) − 6×(-88.5) ≈ -4 ± 5 kcal/mol

CeCl3 + LiCl: no products of lower energy found

Relaxed crystal structure (±5 kJ/mol per atom)

### Tc2AlGe
Space group Imm2 (No. 44), 8 atoms in the conventional cell
Cell: a = 2.936 Å, b = 7.783 Å, c = 5.051 Å
Al ×2 at 0.0000 0.0000 0.8267; neighbours 6 Tc at 2.56–2.60 Å, 4 Ge at 2.87–2.97 Å, 2 Al at 2.94 Å
Tc ×4 at 0.5000 0.7443 0.6672; neighbours 3 Ge at 2.55–2.59 Å, 3 Al at 2.56–2.60 Å, 6 Tc at 2.92 Å
Ge ×2 at 0.5000 0.0000 0.3388; neighbours 6 Tc at 2.55–2.59 Å, 4 Al at 2.87–2.97 Å
Volume 57.7 Å³ per formula unit, formation energy -87 kJ/mol

### HfWTc2
Space group Fm-3m (No. 225), 16 atoms in the conventional cell
Cell: a = 6.332 Å
Hf ×4 at 0.5000 0.5000 0.0000; neighbours 8 Tc at 2.74 Å, 6 W at 3.17 Å
Tc ×8 at 0.2500 0.7500 0.2500; neighbours 4 W at 2.74 Å, 4 Hf at 2.74 Å, 6 Tc at 3.17 Å
W ×4 at 0.0000 0.5000 0.0000; neighbours 8 Tc at 2.74 Å, 6 Hf at 3.17 Å
Volume 63.5 Å³ per formula unit, formation energy -137 kJ/mol

Crystal structures of ScHfTc2 (±3 kJ/mol)

a) Fm-3m, 67.8 Å³ per formula unit, relative energy 0.1 kJ/mol
   Hf: 8 Tc at 2.80 Å, 6 Sc at 3.24 Å
   Sc: 8 Tc at 2.80 Å, 6 Hf at 3.24 Å
   Tc: 4 Sc at 2.80 Å, 4 Hf at 2.80 Å, 6 Tc at 3.24 Å
b) P4/mmm, 67.8 Å³ per formula unit, relative energy 0.0 kJ/mol
   Hf: 8 Tc at 2.80 Å, 2 Hf at 3.23 Å, 4 Sc at 3.24 Å
   Sc: 8 Tc at 2.80 Å, 2 Sc at 3.23 Å, 4 Hf at 3.24 Å
   Tc: 4 Sc at 2.80 Å, 4 Hf at 2.80 Å, 6 Tc at 3.23 Å

Crystal structures of HfMoTc2

A) Fm-3m, 63.4 Å³ per formula unit, relative energy 0.0 kJ/mol; a = 6.330 Å
   Hf (0.000, 0.000, 0.500): 8 Tc at 2.74 Å, 6 Mo at 3.17 Å
   Tc (0.750, 0.750, 0.750): 4 Mo at 2.74 Å, 4 Hf at 2.74 Å, 6 Tc at 3.17 Å
   Mo (0.000, 0.000, 0.000): 8 Tc at 2.74 Å, 6 Hf at 3.17 Å

B) P4/mmm, 63.6 Å³ per formula unit, relative energy 8.4 kJ/mol; a = 4.480 Å, c = 3.167 Å
   Hf (0.500, 0.500, 0.500): 8 Tc at 2.74 Å, 2 Hf at 3.17 Å, 4 Mo at 3.17 Å
   Tc (0.500, 0.000, 0.000): 4 Hf at 2.74 Å, 4 Mo at 2.74 Å, 6 Tc at 3.17 Å
   Mo (0.000, 0.000, 0.500): 8 Tc at 2.74 Å, 2 Mo at 3.17 Å, 4 Hf at 3.17 Å

Mixtures of solids and their lowest-energy products at 0 K

TcI4 + 4 Rb = Tc + 4 RbI   -305 ± 4 kcal/mol
KI + SiI4: no products of lower energy found

Median bond lengths in relaxed crystals

bond      neighbours  average length, median (Å)  average length, middle 80% (Å)  crystals  example
Tc(IV)–I  6           2.72                        2.71–2.73                       4         K2TcI6

Mixtures of solids and their lowest-energy products at 0 K

3 TcI4 + 4 Ce → 3 Tc + 4 CeI3   -25.41 ± 0.4 eV
3 MnF2 + 2 Ce → 3 Mn + 2 CeF3   -8.54 ± 0.2 eV
WS2 + Sm2S3: no products of lower energy found
MnF4 + XeF4: no products of lower energy found
3 Ag2S + 2 Ce → 6 Ag + Ce2S3   -11.40 ± 0.4 eV
3 GeBr4 + 4 Tm → 3 Ge + 4 TmBr3   -21.54 ± 0.4 eV
MoF6 + Hg2F2: no products of lower energy found
2 TiCl4 + Cd → CdCl2 + 2 TiCl3   -1.90 ± 0.2 eV

Relaxed crystal structures (±5 kJ/mol per atom)

Tc3Se4I
Space group P2_1/c (No. 14), 32 atoms in the conventional cell
Cell: a = 6.535 Å, b = 11.972 Å, c = 11.176 Å, β = 115.35 °
Tc ×4 at 0.4565 0.5554 0.3357; neighbours 4 Se at 2.48–2.50 Å, 4 Tc at 2.60–2.66 Å, 1 I at 2.77 Å
Tc ×4 at 0.5351 0.3555 0.4499; neighbours 4 Se at 2.47–2.50 Å, 4 Tc at 2.60–2.66 Å, 1 I at 2.80 Å
Tc ×4 at 0.8060 0.5226 0.5603; neighbours 5 Se at 2.48–2.62 Å, 4 Tc at 2.60–2.63 Å
Se ×4 at 0.7648 0.4309 0.3380; neighbours 4 Tc at 2.50–2.62 Å
Se ×4 at 0.8699 0.3365 0.6691; neighbours 3 Tc at 2.48–2.50 Å
Se ×4 at 0.1976 0.3948 0.2371; neighbours 3 Tc at 2.48–2.50 Å
Se ×4 at 0.7219 0.7094 0.4539; neighbours 3 Tc at 2.47 Å
I ×4 at 0.6128 0.1309 0.4132; neighbours 2 Tc at 2.77–2.80 Å
Volume 197.5 Å³ per formula unit, formation energy -438 kJ/mol

Mg5Dy5Fe4Al12Si6
Space group P4/mmm (No. 123), 32 atoms in the conventional cell
Cell: a = 11.836 Å, c = 3.968 Å
Dy ×4 at 0.7515 0.0000 0.0000; neighbours 8 Al at 2.96 Å, 1 Si at 2.98 Å, 4 Mg at 3.55–3.58 Å, 2 Fe at 3.76 Å, 4 Dy at 3.97–4.16 Å
Dy ×1 at 0.5000 0.5000 0.0000; neighbours 8 Si at 2.99 Å, 4 Mg at 3.38 Å, 4 Fe at 3.61 Å, 2 Dy at 3.97 Å
Mg ×4 at 0.7019 0.7019 0.0000; neighbours 2 Fe at 2.69 Å, 6 Al at 2.95–3.02 Å, 4 Si at 3.11 Å, 3 Dy at 3.38–3.58 Å
Mg ×1 at 0.0000 0.0000 0.5000; neighbours 4 Al at 2.80 Å, 8 Dy at 3.55 Å
Al ×8 at 0.6137 0.8732 0.5000; neighbours 2 Fe at 2.53 Å, 3 Si at 2.57–2.83 Å, 3 Al at 2.63–3.00 Å, 2 Dy at 2.97 Å, 2 Mg at 3.02 Å
Al ×4 at 0.8324 0.8324 0.5000; neighbours 2 Al at 2.63 Å, 3 Mg at 2.80–2.95 Å, 4 Dy at 2.96 Å
Fe ×4 at 0.8054 0.5000 0.0000; neighbours 3 Si at 2.30–2.42 Å, 4 Al at 2.53 Å, 2 Mg at 2.69 Å, 3 Dy at 3.61–3.76 Å
Si ×4 at 0.6887 0.5000 0.5000; neighbours 2 Fe at 2.42 Å, 2 Al at 2.57 Å, 2 Dy at 2.99 Å, 4 Mg at 3.11 Å
Si ×2 at 0.5000 0.0000 0.0000; neighbours 2 Fe at 2.30 Å, 8 Al at 2.83 Å, 2 Dy at 2.98 Å
Volume 555.9 Å³ per formula unit, formation energy -1148 kJ/mol
Same arrangement of atoms: Mg5Y5Fe4Al12Si6

Li2Mn3O7
Space group P-1 (No. 2), 24 atoms in the conventional cell
Cell: a = 5.885 Å, b = 6.358 Å, c = 7.473 Å, α = 103.98 °, β = 111.81 °, γ = 104.82 °
Li ×2 at 0.2228 0.8455 0.5330; neighbours 4 O at 1.92–2.00 Å
Li ×2 at 0.7811 0.2805 0.9337; neighbours 6 O at 2.01–2.20 Å
Mn ×2 at 0.5806 0.5795 0.3591; neighbours 6 O at 1.82–1.97 Å, 2 Mn at 2.77 Å
Mn ×2 at 0.8586 0.8577 0.7781; neighbours 6 O at 1.82–1.99 Å, 2 Mn at 2.77 Å
Mn ×2 at 0.7175 0.7241 0.0788; neighbours 6 O at 1.85–1.97 Å, 2 Mn at 2.77 Å
O ×2 at 0.4964 0.7047 0.5747; neighbours 3 Mn at 1.90–1.97 Å, 1 Li at 2.00 Å
O ×2 at 0.6527 0.4461 0.1388; neighbours 3 Mn at 1.91–1.97 Å, 1 Li at 2.13 Å
O ×2 at 0.9186 0.7098 0.5691; neighbours 2 Mn at 1.82 Å, 1 Li at 1.92 Å
O ×2 at 0.2160 0.0064 0.9911; neighbours 3 Mn at 1.90–1.99 Å, 1 Li at 2.04 Å
O ×2 at 0.2095 0.4134 0.1427; neighbours 3 Mn at 1.93–1.97 Å, 2 Li at 2.15–2.20 Å
O ×2 at 0.0774 0.8596 0.2578; neighbours 2 Mn at 1.85 Å, 2 Li at 1.95–2.05 Å
O ×2 at 0.3975 0.1726 0.7299; neighbours 2 Mn at 1.85 Å, 2 Li at 1.96–2.01 Å
Volume 116.3 Å³ per formula unit, formation energy -2346 kJ/mol

NaMg14B
Space group P1 (No. 1), 16 atoms in the conventional cell
Cell: a = 6.036 Å, b = 6.043 Å, c = 10.866 Å, α = 83.04 °, β = 88.94 °, γ = 65.58 °
Na ×1 at 0.8551 0.9075 0.1815; neighbours 11 Mg at 3.19–3.55 Å
Mg ×1 at 0.8590 0.4259 0.0611; neighbours 9 Mg at 3.05–3.42 Å, 2 Na at 3.25–3.32 Å
Mg ×1 at 0.8494 0.3774 0.5856; neighbours 1 B at 2.46 Å, 9 Mg at 2.95–3.32 Å
Mg ×1 at 0.3565 0.3893 0.1422; neighbours 9 Mg at 3.05–3.25 Å, 2 Na at 3.20–3.40 Å
Mg ×1 at 0.4094 0.3017 0.6615; neighbours 1 B at 2.46 Å, 10 Mg at 2.87–3.45 Å
Mg ×1 at 0.3686 0.8888 0.0714; neighbours 10 Mg at 3.04–3.45 Å, 2 Na at 3.24–3.26 Å
Mg ×1 at 0.2212 0.8537 0.6082; neighbours 1 B at 2.47 Å, 10 Mg at 3.01–3.45 Å
Mg ×1 at 0.7192 0.9507 0.4995; neighbours 1 B at 2.62 Å, 9 Mg at 2.93–3.51 Å, 1 Na at 3.55 Å
Mg ×1 at 0.6228 0.1742 0.9077; neighbours 1 B at 2.48 Å, 9 Mg at 2.87–3.37 Å, 1 Na at 3.25 Å
Mg ×1 at 0.6650 0.5256 0.3228; neighbours 9 Mg at 2.98–3.51 Å, 1 Na at 3.20 Å
Mg ×1 at 0.6346 0.7405 0.7916; neighbours 1 B at 2.52 Å, 11 Mg at 2.97–3.45 Å
Mg ×1 at 0.1832 0.5319 0.4097; neighbours 9 Mg at 2.99–3.30 Å, 1 Na at 3.21 Å
Mg ×1 at 0.1298 0.6709 0.8696; neighbours 1 B at 2.56 Å, 11 Mg at 2.96–3.37 Å
Mg ×1 at 0.2029 0.0597 0.3367; neighbours 8 Mg at 3.01–3.39 Å, 1 Na at 3.19 Å
Mg ×1 at 0.0876 0.1796 0.8339; neighbours 1 B at 2.52 Å, 11 Mg at 2.92–3.34 Å
B ×1 at 0.8356 0.0227 0.7173; neighbours 8 Mg at 2.46–2.62 Å
Volume 358.0 Å³ per formula unit, formation energy 211 kJ/mol

LiVP2O7
Space group P2_1/c (No. 14), 44 atoms in the conventional cell
Cell: a = 6.933 Å, b = 8.607 Å, c = 8.876 Å, β = 112.94 °
Li ×4 at 0.1703 0.5918 0.0999; neighbours 5 O at 1.92–2.45 Å
V ×4 at 0.3078 0.9455 0.1986; neighbours 5 O at 1.89–2.03 Å
P ×4 at 0.5020 0.7028 0.4554; neighbours 4 O at 1.51–1.57 Å
P ×4 at 0.9150 0.7223 0.7493; neighbours 4 O at 1.48–1.61 Å
O ×4 at 0.4690 0.5902 0.3170; neighbours 1 P at 1.51 Å, 1 V at 2.03 Å, 1 Li at 2.21 Å
O ×4 at 0.5019 0.8714 0.4009; neighbours 1 P at 1.53 Å, 1 V at 1.89 Å
O ×4 at 0.3452 0.8149 0.0363; neighbours 1 P at 1.53 Å, 1 V at 1.92 Å, 1 Li at 2.45 Å
O ×4 at 0.7275 0.6645 0.5839; neighbours 2 P at 1.57–1.61 Å
O ×4 at 0.8985 0.2216 0.8003; neighbours 1 P at 1.52 Å, 1 Li at 1.98 Å, 1 V at 2.03 Å
O ×4 at 0.8624 0.8885 0.7800; neighbours 1 P at 1.53 Å, 1 V at 1.91 Å
O ×4 at 0.9332 0.6106 0.8814; neighbours 1 P at 1.48 Å, 2 Li at 1.92–2.00 Å
Volume 121.9 Å³ per formula unit, formation energy -2716 kJ/mol

NbCoTe2
Space group Cmce (No. 64), 32 atoms in the conventional cell
Cell: a = 7.811 Å, b = 14.458 Å, c = 6.266 Å
Nb ×8 at 0.7062 0.0000 0.5000; neighbours 4 Co at 2.62–2.88 Å, 6 Te at 2.79–3.22 Å, 3 Nb at 3.21 Å
Co ×8 at 0.5000 0.4401 0.6448; neighbours 1 Co at 2.51 Å, 4 Te at 2.54–2.58 Å, 4 Nb at 2.62–2.88 Å
Te ×8 at 0.7500 0.3375 0.7500; neighbours 2 Co at 2.54 Å, 2 Nb at 2.84 Å
Te ×8 at 0.0000 0.1133 0.7467; neighbours 2 Co at 2.57 Å, 4 Nb at 2.79–3.22 Å
Volume 88.5 Å³ per formula unit, formation energy -175 kJ/mol